Crystal structures (calculated, from a machine-learned potential, ±3 kJ/mol per atom)

TeO3
Space group Pnma (No. 62), 16 atoms in the conventional cell
Cell: a = 5.150 Å, b = 7.171 Å, c = 4.935 Å
Te ×4; neighbours 6 O at 1.89 Å
O ×4; neighbours 2 Te at 1.91 Å
O ×8; neighbours 2 Te at 1.89 Å
Volume 45.6 Å³ per formula unit, formation energy -376 kJ/mol

TeO6
Space group Fd-3c (No. 228), 224 atoms in the conventional cell
Cell: a = 13.218 Å
Te ×32; neighbours 6 O at 2.01 Å
O ×192; neighbours 1 O at 1.45 Å, 1 Te at 2.01 Å
Volume 72.2 Å³ per formula unit, formation energy 107 kJ/mol

TeO2
Space group P4_32_12 (No. 96), 12 atoms in the conventional cell
Cell: a = 4.776 Å, c = 7.602 Å
Te ×4; neighbours 4 O at 1.88–2.11 Å
O ×8; neighbours 2 Te at 1.88–2.11 Å
Volume 43.4 Å³ per formula unit, formation energy -325 kJ/mol

TeO3
Space group P1 (No. 1), 8 atoms in the conventional cell
Cell: a = 3.830 Å, b = 4.487 Å, c = 10.834 Å, α = 78.89 °, β = 84.79 °, γ = 67.66 °
Te ×1; neighbours 1 O at 1.98 Å
Te ×1; neighbours 2 O at 1.83–1.99 Å
O ×1; neighbours 1 O at 1.21 Å
O ×1; neighbours 2 Te at 1.98 Å
O ×1; neighbours 1 O at 1.21 Å
O ×1; neighbours 1 O at 1.21 Å
O ×1; neighbours 1 Te at 1.83 Å
O ×1; neighbours 1 O at 1.21 Å
Volume 84.5 Å³ per formula unit, formation energy -86 kJ/mol

TeO2
Space group P-1 (No. 2), 18 atoms in the conventional cell
Cell: a = 5.658 Å, b = 6.968 Å, c = 7.771 Å, α = 106.18 °, β = 93.06 °, γ = 110.89 °
Te ×2; neighbours 4 O at 1.89–2.19 Å
Te ×2; neighbours 3 O at 1.88–1.93 Å
Te ×2; neighbours 5 O at 1.90–2.12 Å
O ×2; neighbours 2 Te at 1.94–2.06 Å
O ×2; neighbours 2 Te at 1.88–2.12 Å
O ×2; neighbours 2 Te at 1.90–2.08 Å
O ×2; neighbours 2 Te at 1.89–2.07 Å
O ×2; neighbours 2 Te at 1.93–2.10 Å
O ×2; neighbours 2 Te at 1.90–2.19 Å
Volume 45.1 Å³ per formula unit, formation energy -317 kJ/mol

TeO2
Space group C2/c (No. 15), 12 atoms in the conventional cell
Cell: a = 7.221 Å, b = 4.969 Å, c = 5.238 Å, β = 100.81 °
Te ×4; neighbours 4 O at 1.91–2.08 Å
O ×8; neighbours 2 Te at 1.91–2.08 Å
Volume 46.2 Å³ per formula unit, formation energy -325 kJ/mol